# Crystal structures (calculated, ±0.05 eV/atom)

AgBiTeSe
Space group P4/mmm (No. 123), 4 atoms in the conventional cell
Cell: a = 4.137 Å, c = 6.169 Å
Ag ×1 at 0.5000 0.5000 0.0000; neighbours 4 Te at 2.93 Å, 2 Se at 3.08 Å
Bi ×1 at 0.0000 0.0000 0.5000; neighbours 4 Se at 2.93 Å, 2 Te at 3.08 Å
Te ×1 at 0.0000 0.0000 0.0000; neighbours 4 Ag at 2.93 Å, 2 Bi at 3.08 Å
Se ×1 at 0.5000 0.5000 0.5000; neighbours 4 Bi at 2.93 Å, 2 Ag at 3.08 Å
Volume 105.6 Å³ per formula unit, formation energy -0.138 eV/atom
Same arrangement of atoms: CsKICl, CeThCN, KNaICl, NaCuSI

PrZn2Ga2
Space group I4/mmm (No. 139), 10 atoms in the conventional cell
Cell: a = 4.205 Å, c = 10.588 Å
Pr ×2 at 0.0000 0.0000 0.0000; neighbours 8 Zn at 3.21 Å, 8 Ga at 3.38 Å, 4 Pr at 4.21 Å
Zn ×4 at 0.0000 0.0000 0.6135; neighbours 1 Zn at 2.40 Å, 4 Ga at 2.55 Å, 4 Pr at 3.21 Å
Ga ×4 at 0.5000 0.0000 0.7500; neighbours 4 Zn at 2.55 Å, 4 Ga at 2.97 Å, 4 Pr at 3.38 Å
Volume 93.6 Å³ per formula unit, formation energy -0.537 eV/atom
Same arrangement of atoms: EuMn2Ge2, EuZn2Ga2, ErPd2P2, CeCr2Si2

SrMg6Si
Space group Amm2 (No. 38), 16 atoms in the conventional cell
Cell: a = 4.860 Å, b = 6.012 Å, c = 13.601 Å
Sr ×2 at 0.5000 0.5000 0.1995; neighbours 2 Si at 3.22 Å, 14 Mg at 3.31–4.08 Å, 2 Sr at 4.86 Å
Mg ×4 at 0.5000 0.2439 0.4374; neighbours 1 Si at 2.85 Å, 8 Mg at 2.93–3.43 Å, 2 Sr at 3.58–3.85 Å
Mg ×4 at 0.0000 0.7523 0.0756; neighbours 2 Si at 2.90 Å, 6 Mg at 2.98–3.35 Å, 2 Sr at 3.32 Å
Mg ×2 at 0.0000 0.0000 0.2960; neighbours 8 Mg at 3.15–3.43 Å, 4 Sr at 4.08 Å
Mg ×2 at 0.0000 0.5000 0.3646; neighbours 8 Mg at 3.04–3.23 Å, 2 Sr at 3.31 Å
Si ×2 at 0.5000 0.0000 0.1139; neighbours 6 Mg at 2.85–2.90 Å, 2 Sr at 3.22 Å
Volume 198.7 Å³ per formula unit, formation energy 0.024 eV/atom

Ba2Ni3YO8
Space group P4/mmm (No. 123), 14 atoms in the conventional cell
Cell: a = 3.842 Å, c = 11.400 Å
Ba ×2 at 0.5000 0.5000 0.1692; neighbours 12 O at 2.72–3.06 Å
Y ×1 at 0.5000 0.5000 0.5000; neighbours 8 O at 2.37 Å
Ni ×2 at 0.0000 0.0000 0.3426; neighbours 5 O at 1.91–1.96 Å
Ni ×1 at 0.0000 0.0000 0.0000; neighbours 6 O at 1.92–1.99 Å
O ×4 at 0.0000 0.5000 0.3777; neighbours 2 Ni at 1.96 Å, 2 Y at 2.37 Å, 2 Ba at 3.06 Å
O ×2 at 0.5000 0.0000 0.0000; neighbours 2 Ni at 1.92 Å, 4 Ba at 2.72 Å
O ×2 at 0.0000 0.0000 0.1749; neighbours 2 Ni at 1.91–1.99 Å, 4 Ba at 2.72 Å
Volume 168.3 Å³ per formula unit, formation energy -2.112 eV/atom
Same arrangement of atoms: Ba2YFe3O8, Ba2Cu3YO8, Ag3Ba2YO8, Ba2YMn3O8


# Crystal structures (±0.05 eV per atom)

### MoW3Se2S6
Space group P3m1 (No. 156), 12 atoms in the conventional cell
Cell: a = 3.180 Å, c = 33.460 Å
Mo ×1 at 0.0000 0.0000 0.0992; neighbours 6 S at 2.40 Å
W ×1 at 0.0000 0.0000 0.4656; neighbours 6 S at 2.41 Å
W ×1 at 0.3333 0.6667 0.2822; neighbours 6 S at 2.41 Å
W ×1 at 0.3333 0.6667 0.6559; neighbours 6 Se at 2.51 Å
Se ×1 at 0.0000 0.0000 0.7069; neighbours 3 W at 2.51 Å
Se ×1 at 0.0000 0.0000 0.6048; neighbours 3 W at 2.51 Å
S ×1 at 0.0000 0.0000 0.3288; neighbours 3 W at 2.41 Å
S ×1 at 0.3333 0.6667 0.0529; neighbours 3 Mo at 2.40 Å
S ×1 at 0.3333 0.6667 0.4190; neighbours 3 W at 2.41 Å
S ×1 at 0.3333 0.6667 0.1457; neighbours 3 Mo at 2.40 Å
S ×1 at 0.3333 0.6667 0.5122; neighbours 3 W at 2.41 Å
S ×1 at 0.0000 0.0000 0.2356; neighbours 3 W at 2.41 Å
Volume 293.0 Å³ per formula unit, formation energy -9.81 eV per formula unit

### Li3Sr2TaN4
Space group Pnnm (No. 58), 40 atoms in the conventional cell
Cell: a = 8.659 Å, b = 8.958 Å, c = 6.962 Å
Sr ×4 at 0.7415 0.2537 0.0000; neighbours 6 N at 2.66–2.93 Å
Sr ×4 at 0.5000 0.5000 0.2604; neighbours 6 N at 2.59–2.76 Å
Li ×8 at 0.5200 0.8660 0.2383; neighbours 4 N at 2.07–2.33 Å
Li ×4 at 0.7049 0.9216 0.0000; neighbours 4 N at 2.04–2.49 Å
Ta ×4 at 0.7860 0.6372 0.0000; neighbours 4 N at 1.95–1.98 Å
N ×8 at 0.8019 0.5187 0.2350; neighbours 1 Ta at 1.96 Å, 3 Li at 2.04–2.16 Å, 3 Sr at 2.63–2.93 Å
N ×4 at 0.5738 0.7209 0.0000; neighbours 1 Ta at 1.98 Å, 3 Li at 2.13–2.16 Å, 3 Sr at 2.74–2.76 Å
N ×4 at 0.9538 0.7830 0.0000; neighbours 1 Ta at 1.95 Å, 3 Li at 2.33–2.49 Å, 3 Sr at 2.59–2.66 Å
Volume 135.0 Å³ per formula unit, formation energy -10.02 eV per formula unit

### OsO2
Space group Pa-3 (No. 205), 12 atoms in the conventional cell
Cell: a = 4.869 Å
Os ×4 at 0.0000 0.0000 0.5000; neighbours 6 O at 1.99 Å
O ×8 at 0.6505 0.3495 0.8495; neighbours 3 Os at 1.99 Å
Volume 28.9 Å³ per formula unit, formation energy -2.74 eV per formula unit
Same arrangement of atoms: MgF2, SiO2, IrO2, RuO2

### Co3TeO8
Space group R-3m (No. 166), 36 atoms in the conventional cell
Cell: a = 5.747 Å, c = 13.271 Å
Co ×9 at 0.1667 0.3333 0.3333; neighbours 6 O at 1.88–1.92 Å
Te ×3 at 0.3333 0.6667 0.6667; neighbours 6 O at 1.94 Å
O ×6 at 0.3333 0.6667 0.9338; neighbours 3 Co at 1.88 Å
O ×18 at 0.0035 0.5018 0.2598; neighbours 2 Co at 1.92 Å, 1 Te at 1.94 Å
Volume 126.5 Å³ per formula unit, formation energy -12.82 eV per formula unit
Same arrangement of atoms: Mn3CrO8, Co3NiO8, Mn3SbO8, Co3SbO8